Crystal structures (computed, from a machine-learned potential, ±0.05 eV/atom)

### CuY3SnSe7
Space group P6_3 (No. 173), 24 atoms in the conventional cell
Cell: a = 10.119 Å, c = 6.367 Å
Y ×6 at 0.1500 0.3582 0.6034; neighbours 8 Se at 2.82–3.70 Å
Cu ×2 at 0.0000 0.0000 0.5023; neighbours 3 Se at 2.35 Å
Sn ×2 at 0.3333 0.6667 0.1742; neighbours 4 Se at 2.50–2.52 Å
Se ×6 at 0.2664 0.1501 0.5366; neighbours 1 Cu at 2.35 Å, 4 Y at 2.82–3.70 Å
Se ×6 at 0.5182 0.0788 0.8541; neighbours 1 Sn at 2.52 Å, 3 Y at 2.95–3.24 Å
Se ×2 at 0.3333 0.6667 0.7821; neighbours 1 Sn at 2.50 Å, 3 Y at 2.95 Å
Volume 282.3 Å³ per formula unit, formation energy -1.529 eV/atom

### K2FeI4
Space group P2_1/m (No. 11), 14 atoms in the conventional cell
Cell: a = 7.799 Å, b = 8.015 Å, c = 9.413 Å, β = 107.81 °
K ×2 at 0.7246 0.7500 0.0557; neighbours 8 I at 3.48–4.24 Å
K ×2 at 0.7505 0.7500 0.5632; neighbours 8 I at 3.50–4.19 Å
Fe ×2 at 0.2718 0.7500 0.1959; neighbours 4 I at 2.63–2.65 Å
I ×2 at 0.0893 0.7500 0.9100; neighbours 1 Fe at 2.63 Å, 4 K at 3.52–4.24 Å
I ×4 at 0.4985 0.9965 0.7438; neighbours 1 Fe at 2.65 Å, 4 K at 3.53–3.58 Å
I ×2 at 0.0838 0.7500 0.3850; neighbours 1 Fe at 2.63 Å, 4 K at 3.48–4.19 Å
Volume 280.1 Å³ per formula unit, formation energy -1.127 eV/atom

### DyGa
Space group Cmcm (No. 63), 8 atoms in the conventional cell
Cell: a = 4.262 Å, b = 10.811 Å, c = 4.065 Å
Dy ×4 at 0.5000 0.3599 0.7500; neighbours 7 Ga at 3.03–3.16 Å, 10 Dy at 3.65–4.26 Å
Ga ×4 at 0.5000 0.0756 0.7500; neighbours 2 Ga at 2.61 Å, 7 Dy at 3.03–3.16 Å
Volume 46.8 Å³ per formula unit, formation energy -0.727 eV/atom